Crystal structures (computed, ±0.03 eV/atom)

### Cr3Fe2O12
Space group P2_1/c (No. 14), 68 atoms in the conventional cell
Cell: a = 8.721 Å, b = 8.992 Å, c = 14.857 Å, β = 125.18 °
Cr ×4 at 0.0452 0.7504 0.5122; neighbours 4 O at 1.64 Å
Cr ×4 at 0.7517 0.6218 0.1485; neighbours 4 O at 1.64–1.65 Å
Cr ×4 at 0.4626 0.8833 0.8568; neighbours 4 O at 1.64 Å
Fe ×4 at 0.8719 0.9704 0.1184; neighbours 6 O at 1.96–2.02 Å
Fe ×4 at 0.3736 0.0348 0.6217; neighbours 6 O at 1.95–2.00 Å
O ×4 at 0.1323 0.1337 0.5577; neighbours 1 Cr at 1.65 Å, 1 Fe at 1.95 Å
O ×4 at 0.6829 0.1124 0.1060; neighbours 1 Cr at 1.65 Å, 1 Fe at 2.01 Å
O ×4 at 0.9571 0.3250 0.3872; neighbours 1 Cr at 1.65 Å, 1 Fe at 2.02 Å
O ×4 at 0.3915 0.4226 0.8176; neighbours 1 Cr at 1.64 Å, 1 Fe at 1.97 Å
O ×4 at 0.0229 0.6212 0.4270; neighbours 1 Cr at 1.65 Å, 1 Fe at 1.96 Å
O ×4 at 0.7891 0.8030 0.1659; neighbours 1 Cr at 1.65 Å, 1 Fe at 1.97 Å
O ×4 at 0.6550 0.5785 0.0192; neighbours 1 Cr at 1.64 Å, 1 Fe at 2.00 Å
O ×4 at 0.3917 0.0053 0.7578; neighbours 1 Cr at 1.64 Å, 1 Fe at 1.95 Å
O ×4 at 0.4687 0.7158 0.8142; neighbours 1 Cr at 1.65 Å, 1 Fe at 1.98 Å
O ×4 at 0.2433 0.8406 0.5645; neighbours 1 Cr at 1.64 Å, 1 Fe at 1.99 Å
O ×4 at 0.9506 0.5287 0.2270; neighbours 1 Cr at 1.65 Å, 1 Fe at 1.96 Å
O ×4 at 0.6772 0.9251 0.9615; neighbours 1 Cr at 1.65 Å, 1 Fe at 1.98 Å
Volume 238.1 Å³ per formula unit, formation energy -1.597 eV/atom

---

### LiMnP2O7
Space group P1 (No. 1), 88 atoms in the conventional cell
Cell: a = 9.593 Å, b = 9.608 Å, c = 10.957 Å, α = 88.33 °, β = 78.17 °, γ = 88.64 °
Li: neighbours 3 to 5 O at 1.80–2.26 Å
Mn: neighbours 5 to 6 O at 1.86–2.63 Å
P: neighbours 4 O at 1.45–1.62 Å
O: neighbours 1 to 2 P at 1.45–1.62 Å, 0 to 2 Li at 1.80–2.26 Å, 0 to 2 Mn at 1.86–2.63 Å
Volume 123.5 Å³ per formula unit, formation energy -2.400 eV/atom